# Crystal structures (calculated, ±0.07 eV/atom)

Rb2Fe4O7
Space group P-31m (No. 162), 13 atoms in the conventional cell
Cell: a = 5.226 Å, c = 6.928 Å
Rb ×2 at 0.3333 0.6667 0.0000; neighbours 9 O at 2.91–3.02 Å
Fe ×2 at 0.0000 0.0000 0.2709; neighbours 4 O at 1.88 Å
Fe ×2 at 0.3333 0.6667 0.5000; neighbours 6 O at 2.03 Å
O ×6 at 0.0000 0.6517 0.3400; neighbours 3 Fe at 1.88–2.03 Å, 2 Rb at 2.91 Å
O ×1 at 0.0000 0.0000 0.0000; neighbours 2 Fe at 1.88 Å, 6 Rb at 3.02 Å
Volume 163.9 Å³ per formula unit, formation energy -1.744 eV/atom

NaCa3TaS6O24
Space group P1 (No. 1), 105 atoms in the conventional cell
Cell: a = 8.749 Å, b = 8.786 Å, c = 23.346 Å, α = 89.56 °, β = 89.88 °, γ = 60.44 °
Na: neighbours 6 O at 2.32–2.82 Å
Ca: neighbours 6 to 8 O at 2.20–2.91 Å
Ta: neighbours 6 O at 1.86–2.08 Å
S: neighbours 4 O at 1.42–1.62 Å
O: neighbours 1 S at 1.42–1.62 Å, 0 to 2 Ca at 2.20–2.91 Å, 0 to 1 Na at 2.32–2.82 Å, 0 to 1 Ta at 1.86–2.08 Å
Volume 520.3 Å³ per formula unit, formation energy -2.180 eV/atom

Na3Li3N2
Space group P2 (No. 3), 8 atoms in the conventional cell
Cell: a = 4.642 Å, b = 3.796 Å, c = 7.064 Å, β = 96.47 °
Na ×2 at 0.2739 0.4675 0.1135; neighbours 3 N at 2.49–2.56 Å
Na ×1 at 0.5000 0.7414 0.5000; neighbours 2 N at 2.54 Å
Li ×2 at 0.8092 0.9836 0.2284; neighbours 2 N at 1.90 Å
Li ×1 at 0.0000 0.4253 0.5000; neighbours 2 N at 1.92 Å
N ×2 at 0.7920 0.4843 0.2506; neighbours 3 Li at 1.90–1.92 Å, 4 Na at 2.49–2.56 Å
Volume 123.7 Å³ per formula unit, formation energy -0.111 eV/atom

Fe3P4O16
Space group P2_1 (No. 4), 46 atoms in the conventional cell
Cell: a = 7.579 Å, b = 7.549 Å, c = 10.268 Å, β = 94.87 °
Fe ×2 at 0.6581 0.6338 0.3304; neighbours 5 O at 1.81–2.07 Å
Fe ×2 at 0.2537 0.5418 0.6207; neighbours 6 O at 1.89–2.18 Å
Fe ×2 at 0.2430 0.4810 0.1295; neighbours 6 O at 1.92–2.17 Å
P ×2 at 0.0801 0.6952 0.8559; neighbours 4 O at 1.49–1.65 Å
P ×2 at 0.5431 0.8032 0.1074; neighbours 4 O at 1.50–1.55 Å
P ×2 at 0.0605 0.7078 0.3404; neighbours 4 O at 1.51–1.60 Å
P ×2 at 0.4221 0.2983 0.3933; neighbours 4 O at 1.51–1.57 Å
O ×2 at 0.5052 0.1185 0.3765; neighbours 1 P at 1.51 Å, 1 Fe at 1.91 Å
O ×2 at 0.0044 0.4085 0.6491; neighbours 1 P at 1.60 Å, 1 Fe at 2.18 Å
O ×2 at 0.5655 0.4402 0.4038; neighbours 1 P at 1.52 Å, 1 Fe at 1.81 Å
O ×2 at 0.8232 0.2235 0.2645; neighbours 1 P at 1.51 Å, 1 Fe at 1.93 Å
O ×2 at 0.0186 0.3515 0.0983; neighbours 1 P at 1.49 Å, 1 Fe at 1.96 Å
O ×2 at 0.5045 0.1170 0.8421; neighbours 1 P at 1.55 Å, 2 Fe at 2.07–2.17 Å
O ×2 at 0.8356 0.1889 0.7774; neighbours 1 P at 1.51 Å, 1 Fe at 1.96 Å
O ×2 at 0.6203 0.4233 0.9279; neighbours 1 P at 1.55 Å
O ×2 at 0.3359 0.3672 0.7741; neighbours 1 P at 1.54 Å, 2 Fe at 2.07–2.11 Å
O ×2 at 0.0673 0.0380 0.1811; neighbours 1 P at 1.65 Å
O ×2 at 0.1917 0.6007 0.9619; neighbours 1 P at 1.50 Å, 1 Fe at 1.95 Å
O ×2 at 0.6677 0.8048 0.4742; neighbours 1 P at 1.57 Å, 2 Fe at 1.96–2.15 Å
O ×2 at 0.6190 0.8063 0.9767; neighbours 1 P at 1.50 Å, 1 Fe at 2.05 Å
O ×2 at 0.1693 0.6631 0.4667; neighbours 1 P at 1.52 Å, 1 Fe at 1.89 Å
O ×2 at 0.7182 0.8392 0.7156; neighbours 1 P at 1.51 Å, 1 Fe at 1.92 Å
O ×2 at 0.1043 0.0897 0.6743; neighbours 1 P at 1.53 Å, 1 Fe at 1.84 Å
Volume 292.7 Å³ per formula unit, formation energy -1.859 eV/atom

MgNbVO4
Space group I-4m2 (No. 119), 14 atoms in the conventional cell
Cell: a = 4.181 Å, c = 8.198 Å
Mg ×2 at 0.5000 0.5000 0.5000; neighbours 6 O at 2.04–2.09 Å
Nb ×2 at 0.0000 0.0000 0.5000; neighbours 6 O at 2.06–2.09 Å
V ×2 at 0.5000 0.0000 0.2500; neighbours 6 O at 2.04–2.09 Å
O ×4 at 0.5000 0.0000 0.4990; neighbours 1 V at 2.04 Å, 2 Mg at 2.09 Å, 2 Nb at 2.09 Å
O ×4 at 0.0000 0.0000 0.2486; neighbours 1 Mg at 2.04 Å, 1 Nb at 2.06 Å, 2 V at 2.09 Å
Volume 71.7 Å³ per formula unit, formation energy -2.512 eV/atom

NpIn3
Space group Pm-3m (No. 221), 4 atoms in the conventional cell
Cell: a = 4.584 Å
Np ×1 at 0.5000 0.5000 0.5000; neighbours 12 In at 3.24 Å, 6 Np at 4.58 Å
In ×3 at 0.0000 0.5000 0.0000; neighbours 4 Np at 3.24 Å, 8 In at 3.24 Å
Volume 96.3 Å³ per formula unit, formation energy -0.338 eV/atom

PdAu3
Space group I4/mmm (No. 139), 8 atoms in the conventional cell
Cell: a = 4.030 Å, c = 7.924 Å
Pd ×2 at 0.5000 0.5000 0.5000; neighbours 12 Au at 2.83–2.85 Å
Au ×4 at 0.5000 0.0000 0.7500; neighbours 8 Au at 2.83–2.85 Å, 4 Pd at 2.83 Å
Au ×2 at 0.0000 0.0000 0.5000; neighbours 8 Au at 2.83 Å, 4 Pd at 2.85 Å
Volume 64.4 Å³ per formula unit, formation energy -0.092 eV/atom

Dy2Fe2Si2C
Space group C2/m (No. 12), 14 atoms in the conventional cell
Cell: a = 10.538 Å, b = 3.912 Å, c = 6.720 Å, β = 129.55 °
Dy ×4 at 0.9395 0.0000 0.7070; neighbours 2 C at 2.55 Å, 6 Si at 2.98–3.49 Å, 6 Fe at 3.02–3.22 Å, 6 Dy at 3.28–3.91 Å
Fe ×4 at 0.2030 0.5000 0.0961; neighbours 1 C at 1.80 Å, 3 Si at 2.29–2.32 Å, 2 Fe at 2.85 Å, 6 Dy at 3.02–3.22 Å
Si ×4 at 0.3424 0.0000 0.2897; neighbours 3 Fe at 2.29–2.32 Å, 1 Si at 2.66 Å, 6 Dy at 2.98–3.49 Å
C ×2 at 0.0000 0.5000 0.0000; neighbours 2 Fe at 1.80 Å, 4 Dy at 2.55 Å
Volume 106.8 Å³ per formula unit, formation energy -0.686 eV/atom